Lowest-energy products of mixtures of solids, 0 K (computed, machine-learned potential)

CuCl2 + EuCl3: no products of lower energy found

CrF3 + Dy → Cr + DyF3
Formation energies (eV): CrF3 -11.90; Dy 0.00; Cr 0.00; DyF3 -17.61.
ΔE = 1×(0.00) + 1×(-17.61) − 1×(-11.90) − 1×(0.00) = -5.71 ± 0.1 eV

Na2Se + Zn: no products of lower energy found

SiSe2 + 4 Rh2Se3 → 7 RhSe2 + RhSi
Formation energies (eV): SiSe2 -1.5695; Rh2Se3 -2.5296; RhSe2 -1.5125; RhSi -1.6083.
ΔE = 7×(-1.5125) + 1×(-1.6083) − 1×(-1.5695) − 4×(-2.5296) ≈ -0.51 ± 0.7 eV

Sc2S3 + Pd: no products of lower energy found

3 NiS + 2 Cr → 3 Ni + Cr2S3
Formation energies (eV): NiS -0.952; Cr 0.000; Ni 0.000; Cr2S3 -4.589.
ΔE = 3×(0.000) + 1×(-4.589) − 3×(-0.952) − 2×(0.000) ≈ -1.73 ± 0.3 eV

CeBr3 + HfBr4: no products of lower energy found

2 CaO + Ta2O5 → Ca2Ta2O7
Formation energies (eV): CaO -6.584; Ta2O5 -21.479; Ca2Ta2O7 -36.650.
ΔE = 1×(-36.650) − 2×(-6.584) − 1×(-21.479) ≈ -2.00 ± 0.18 eV

---

Na2CuGCl6, G = La, Pr, Sm and Dy, space group Fm-3m (No. 225) (±0.7 kcal/mol per atom)

compound,a (Å),volume per formula unit (Å³),G–Cl distance (Å),formation energy from the elements (kcal/mol)
Na2CuLaCl6,10.453,285.5,2.73,-426
Na2CuPrCl6,10.356,277.7,2.68,-426
Na2CuSmCl6,10.268,270.6,2.64,-428
Na2CuDyCl6,10.171,263.0,2.59,-434

---

Lowest-energy products of mixtures of solids, 0 K

3 CuCl2 + Re -> 3 CuCl + ReCl3
Formation energies (kJ/mol): CuCl2 -218.3; Re 0.0; CuCl -136.0; ReCl3 -292.3.
ΔE = 3×(-136.0) + 1×(-292.3) − 3×(-218.3) − 1×(0.0) ≈ -45 ± 19 kJ/mol

CF4 + Rh: no products of lower energy found

---

Polymorphs of CuClF10 (±1.9 kcal/mol)

1) P2_1/c, 157.4 Å³ per formula unit, energy above the lowest 0.0 kcal/mol; a = 6.503 Å, b = 7.112 Å, c = 6.831 Å, β = 95.0 °
   Cu (0.000, 0.000, 0.000): 4 F at 1.74 Å
   Cl (0.500, 0.000, 0.500): 6 F at 1.55 Å
   F (0.636, 0.833, 0.581): 1 Cl at 1.55 Å
   F (0.392, 0.006, 0.694): 1 Cl at 1.55 Å
   F (0.334, 0.860, 0.413): 1 Cl at 1.55 Å
   F (0.008, 0.840, 0.807): 1 Cu at 1.75 Å
   F (0.731, 0.006, 0.962): 1 Cu at 1.74 Å
2) P2_1/c, 157.5 Å³ per formula unit, energy above the lowest 2.2 kcal/mol; a = 4.433 Å, b = 8.325 Å, c = 8.630 Å, β = 98.5 °
   Cu (0.000, 0.500, 0.500): 4 F at 1.74 Å
   Cl (0.500, 0.000, 0.500): 6 F at 1.55 Å
   F (0.277, 0.855, 0.472): 1 Cl at 1.55 Å
   F (0.265, 0.108, 0.399): 1 Cl at 1.55 Å
   F (0.358, 0.046, 0.648): 1 Cl at 1.55 Å
   F (0.059, 0.625, 0.664): 1 Cu at 1.74 Å
   F (0.286, 0.128, 0.088): 1 Cu at 1.74 Å

---

Lowest-energy products of mixtures of solids, 0 K

CuCl2 + YCl3: no products of lower energy found
MoO3 + Er2O3 → Er2MoO6   -29 ± 3 kcal/mol
BeTe + Sm → Be + SmTe   -62 ± 3 kcal/mol
Ag2Te + CaTe: no products of lower energy found
KCl + Cr: no products of lower energy found
YBr3 + TlBr3: no products of lower energy found
2 PBr3 + 3 Mn → 2 P + 3 MnBr2   -199 ± 5 kcal/mol
CoF3 + BF3: no products of lower energy found
Pm2Se3 + Mo: no products of lower energy found
BN + DyN: no products of lower energy found

---

CuCl2 + NbCl5: no products of lower energy found
2 MgSe + SnSe2 = Mg2SnSe4   -0.01 ± 0.2 eV
2 RbF + NiF2 = Rb2NiF4   -0.74 ± 0.05 eV
NdF3 + NiF2: no products of lower energy found
WTe2 + Tm2Te3: no products of lower energy found
Rh2S3 + CaS: no products of lower energy found
PuO2 + Sc2O3: no products of lower energy found
7 Tl2O3 + 18 Pt = 4 Pt3Tl2 + 3 Tl2Pt2O7   -1.22 ± 0.8 eV
SmN + Pr: no products of lower energy found
CaO + TcO2 = CaTcO3   -0.46 ± 0.08 eV

---

Crystal structures (±0.03 eV per atom)

OsClF8
Space group P1 (No. 1), 10 atoms in the conventional cell
Cell: a = 4.760 Å, b = 4.943 Å, c = 6.760 Å, α = 90.38 °, β = 90.37 °, γ = 94.38 °
Os ×1 at 0.5112 0.4931 0.5111; neighbours 6 F at 1.82–1.85 Å
Cl ×1 at 0.0111 0.9729 0.0110; neighbours 2 F at 1.71 Å
F ×1 at 0.7561 0.8023 0.5106; neighbours 1 Os at 1.85 Å
F ×1 at 0.2679 0.1827 0.5114; neighbours 1 Os at 1.85 Å
F ×1 at 0.6804 0.8087 0.0164; neighbours 1 Cl at 1.72 Å
F ×1 at 0.2318 0.2618 0.0063; neighbours 1 Cl at 1.71 Å
F ×1 at 0.7209 0.3440 0.3199; neighbours 1 Os at 1.82 Å
F ×1 at 0.2998 0.6437 0.6997; neighbours 1 Os at 1.82 Å
F ×1 at 0.7251 0.3490 0.7028; neighbours 1 Os at 1.82 Å
F ×1 at 0.2950 0.6387 0.3225; neighbours 1 Os at 1.82 Å
Volume 158.6 Å³ per formula unit, formation energy -11.77 eV per formula unit

---

OsClF8
Space group P2/c (No. 13), 20 atoms in the conventional cell
Cell: a = 6.829 Å, b = 5.613 Å, c = 9.750 Å, β = 129.83 °
Os ×2 at 0.5000 0.3842 0.7500; neighbours 6 F at 1.86–1.90 Å
Cl ×2 at 0.0000 0.9068 0.2500; neighbours 2 F at 1.56 Å
F ×4 at 0.1281 0.0916 0.2092; neighbours 1 Cl at 1.56 Å
F ×4 at 0.1761 0.6207 0.1927; neighbours 1 Os at 1.90 Å
F ×4 at 0.3848 0.3808 0.0786; neighbours 1 Os at 1.86 Å
F ×4 at 0.3869 0.8531 0.0787; neighbours 1 Os at 1.87 Å
Volume 143.5 Å³ per formula unit, formation energy -12.73 eV per formula unit

---

PbClF
Space group C2/m (No. 12), 12 atoms in the conventional cell
Cell: a = 10.560 Å, b = 4.311 Å, c = 6.323 Å, β = 106.88 °
Pb ×4 at 0.6620 0.5000 0.7388; neighbours 3 F at 2.33–2.38 Å, 5 Cl at 2.66–3.45 Å
Cl ×4 at 0.3971 0.0000 0.6651; neighbours 5 Pb at 2.66–3.45 Å
F ×4 at 0.7644 0.5000 0.1183; neighbours 3 Pb at 2.33–2.38 Å
Volume 68.9 Å³ per formula unit, formation energy -5.29 eV per formula unit

---

Crystal structures (±0.03 eV/atom)

### Pb2ClOF
Space group Cmme (No. 67), 20 atoms in the conventional cell
Cell: a = 5.685 Å, b = 12.405 Å, c = 5.711 Å
Pb ×8 at 0.5000 0.8957 0.2789; neighbours 2 O at 2.30 Å, 2 F at 2.50 Å, 3 Cl at 3.11–3.37 Å
Cl ×4 at 0.5000 0.7500 0.7210; neighbours 6 Pb at 3.11–3.37 Å
O ×4 at 0.2500 0.0000 0.5000; neighbours 4 Pb at 2.30 Å
F ×4 at 0.2500 0.5000 0.0000; neighbours 4 Pb at 2.50 Å
Volume 100.7 Å³ per formula unit, formation energy -1.607 eV/atom

### SClO2F
Space group Pca2_1 (No. 29), 40 atoms in the conventional cell
Cell: a = 10.688 Å, b = 7.445 Å, c = 8.869 Å
S ×4 at 0.0532 0.5057 0.1906; neighbours 2 O at 1.41 Å, 1 F at 1.54 Å, 1 Cl at 1.97 Å
S ×4 at 0.6971 0.0148 0.1013; neighbours 2 O at 1.41 Å, 1 F at 1.54 Å, 1 Cl at 1.97 Å
Cl ×4 at 0.4263 0.0113 0.4380; neighbours 1 S at 1.97 Å
Cl ×4 at 0.6816 0.5070 0.3493; neighbours 1 S at 1.97 Å
O ×4 at 0.3560 0.0453 0.7379; neighbours 1 S at 1.41 Å
O ×4 at 0.1018 0.4339 0.0555; neighbours 1 S at 1.41 Å
O ×4 at 0.0078 0.3266 0.6959; neighbours 1 S at 1.41 Å
O ×4 at 0.7583 0.1818 0.0883; neighbours 1 S at 1.41 Å
F ×4 at 0.9613 0.3658 0.2542; neighbours 1 S at 1.54 Å
F ×4 at 0.2911 0.1299 0.0517; neighbours 1 S at 1.54 Å
Volume 88.2 Å³ per formula unit, formation energy -1.264 eV/atom

### XeSbTe7SClO9F36
Space group P-1 (No. 2), 112 atoms in the conventional cell
Cell: a = 10.147 Å, b = 10.375 Å, c = 17.655 Å, α = 97.85 °, β = 97.82 °, γ = 105.85 °
Sb ×1 at 0.5000 0.0000 0.0000; neighbours 6 O at 1.94 Å
Sb ×1 at 0.0000 0.5000 0.5000; neighbours 6 O at 1.95 Å
Te ×2 at 0.2959 0.9883 0.1473; neighbours 5 F at 1.82–1.84 Å, 1 O at 1.85 Å
Te ×2 at 0.3594 0.1243 0.6017; neighbours 5 F at 1.81–1.83 Å, 1 O at 1.94 Å
Te ×2 at 0.7733 0.9653 0.1415; neighbours 5 F at 1.82–1.84 Å, 1 O at 1.84 Å
Te ×2 at 0.6341 0.3565 0.0586; neighbours 5 F at 1.83 Å, 1 O at 1.83 Å
Te ×2 at 0.6568 0.3723 0.3917; neighbours 5 F at 1.82–1.84 Å, 1 O at 1.84 Å
Te ×2 at 0.8901 0.2570 0.6185; neighbours 5 F at 1.83–1.84 Å, 1 O at 1.84 Å
Te ×2 at 0.8689 0.7150 0.6228; neighbours 5 F at 1.83 Å, 1 O at 1.85 Å
S ×2 at 0.1457 0.4585 0.1318; neighbours 2 O at 1.40–1.44 Å, 1 F at 1.52 Å, 1 Cl at 1.94 Å
Xe ×2 at 0.5258 0.3725 0.7541; neighbours 2 O at 1.98–2.43 Å
Cl ×2 at 0.0940 0.3193 0.0384; neighbours 1 S at 1.94 Å
O ×2 at 0.8612 0.4146 0.8845; neighbours 1 S at 1.40 Å
O ×2 at 0.3544 0.2275 0.7009; neighbours 1 Te at 1.94 Å, 1 Xe at 1.98 Å
O ×2 at 0.6821 0.0033 0.0541; neighbours 1 Te at 1.84 Å, 1 Sb at 1.95 Å
O ×2 at 0.9009 0.6298 0.5313; neighbours 1 Te at 1.85 Å, 1 Sb at 1.95 Å
O ×2 at 0.8259 0.3683 0.4431; neighbours 1 Te at 1.84 Å, 1 Sb at 1.95 Å
O ×2 at 0.7303 0.5537 0.8234; neighbours 1 S at 1.44 Å, 1 Xe at 2.43 Å
O ×2 at 0.0228 0.5771 0.4057; neighbours 1 Te at 1.84 Å, 1 Sb at 1.96 Å
O ×2 at 0.5782 0.1912 0.9926; neighbours 1 Te at 1.83 Å, 1 Sb at 1.95 Å
O ×2 at 0.5566 0.9487 0.9024; neighbours 1 Te at 1.85 Å, 1 Sb at 1.94 Å
F ×2 at 0.9462 0.7498 0.3271; neighbours 1 Te at 1.83 Å
F ×2 at 0.4588 0.3406 0.0796; neighbours 1 Te at 1.83 Å
F ×2 at 0.3237 0.9634 0.7926; neighbours 1 Te at 1.83 Å
F ×2 at 0.1289 0.0718 0.7738; neighbours 1 Te at 1.82 Å
F ×2 at 0.4576 0.2820 0.5749; neighbours 1 Te at 1.83 Å
F ×2 at 0.6033 0.8990 0.7631; neighbours 1 Te at 1.82 Å
F ×2 at 0.8315 0.7990 0.7119; neighbours 1 Te at 1.83 Å
F ×2 at 0.1245 0.1127 0.9182; neighbours 1 Te at 1.83 Å
F ×2 at 0.7656 0.5537 0.6451; neighbours 1 Te at 1.84 Å
F ×2 at 0.3909 0.5500 0.5210; neighbours 1 Te at 1.83 Å
F ×2 at 0.1964 0.1504 0.5612; neighbours 1 Te at 1.81 Å
F ×2 at 0.2190 0.1205 0.1219; neighbours 1 Te at 1.83 Å
F ×2 at 0.1853 0.6094 0.9561; neighbours 1 Te at 1.83 Å
F ×2 at 0.0245 0.6997 0.6824; neighbours 1 Te at 1.83 Å
F ×2 at 0.4291 0.7967 0.5901; neighbours 1 Te at 1.83 Å
F ×2 at 0.3135 0.4737 0.8801; neighbours 1 Te at 1.83 Å
F ×2 at 0.8558 0.3436 0.7086; neighbours 1 Te at 1.84 Å
F ×2 at 0.9070 0.1294 0.1555; neighbours 1 Te at 1.83 Å
F ×2 at 0.0293 0.4016 0.1750; neighbours 1 S at 1.52 Å
F ×2 at 0.3535 0.2040 0.8679; neighbours 1 Te at 1.84 Å
F ×2 at 0.3104 0.7044 0.7004; neighbours 1 Te at 1.82 Å
F ×2 at 0.2819 0.7447 0.4303; neighbours 1 Te at 1.83 Å
F ×2 at 0.2890 0.2633 0.4301; neighbours 1 Te at 1.83 Å
F ×2 at 0.3668 0.0287 0.5094; neighbours 1 Te at 1.81 Å
F ×2 at 0.4887 0.3724 0.3377; neighbours 1 Te at 1.84 Å
F ×2 at 0.9150 0.1578 0.5305; neighbours 1 Te at 1.83 Å
F ×2 at 0.4772 0.9004 0.3549; neighbours 1 Te at 1.83 Å
F ×2 at 0.4010 0.5626 0.0249; neighbours 1 Te at 1.84 Å
F ×2 at 0.8145 0.1299 0.9392; neighbours 1 Te at 1.83 Å
F ×2 at 0.2619 0.9716 0.6320; neighbours 1 Te at 1.82 Å
F ×2 at 0.8462 0.0709 0.8010; neighbours 1 Te at 1.82 Å
F ×2 at 0.3643 0.8514 0.1755; neighbours 1 Te at 1.84 Å
F ×2 at 0.6806 0.2895 0.1456; neighbours 1 Te at 1.83 Å
F ×2 at 0.0323 0.1174 0.3916; neighbours 1 Te at 1.83 Å
F ×2 at 0.2748 0.4573 0.6320; neighbours 1 Te at 1.84 Å
F ×2 at 0.1954 0.9044 0.3541; neighbours 1 Te at 1.83 Å
Volume 870.9 Å³ per formula unit, formation energy -1.793 eV/atom

### SbClO2F6
Space group Pmmn (No. 59), 20 atoms in the conventional cell, origin choice 2
Cell: a = 7.164 Å, b = 7.272 Å, c = 5.651 Å
Sb ×2 at 0.7500 0.2500 0.4751; neighbours 6 F at 1.87–1.89 Å
Cl ×2 at 0.7500 0.7500 0.1098; neighbours 2 O at 1.40 Å
O ×4 at 0.2500 0.4161 0.0168; neighbours 1 Cl at 1.40 Å
F ×4 at 0.9363 0.2500 0.2425; neighbours 1 Sb at 1.87 Å
F ×4 at 0.9318 0.2500 0.7176; neighbours 1 Sb at 1.89 Å
F ×4 at 0.2500 0.4921 0.5231; neighbours 1 Sb at 1.88 Å
Volume 147.2 Å³ per formula unit, formation energy -1.573 eV/atom

### Sb2ClO2F11
Space group P2_1/c (No. 14), 64 atoms in the conventional cell
Cell: a = 7.539 Å, b = 9.949 Å, c = 14.626 Å, β = 116.48 °
Sb ×4 at 0.6065 0.5523 0.2723; neighbours 6 F at 1.85–2.03 Å
Sb ×4 at 0.7802 0.1577 0.6061; neighbours 6 F at 1.85–2.04 Å
Cl ×4 at 0.2216 0.1555 0.8959; neighbours 2 O at 1.40 Å
O ×4 at 0.9051 0.7550 0.0877; neighbours 1 Cl at 1.40 Å
O ×4 at 0.2656 0.4695 0.4460; neighbours 1 Cl at 1.41 Å
F ×4 at 0.3936 0.9183 0.3324; neighbours 2 Sb at 2.03 Å
F ×4 at 0.8373 0.4649 0.3621; neighbours 1 Sb at 1.86 Å
F ×4 at 0.5405 0.9260 0.1958; neighbours 1 Sb at 1.87 Å
F ×4 at 0.0606 0.7292 0.9476; neighbours 1 Sb at 1.85 Å
F ×4 at 0.2701 0.4964 0.9639; neighbours 1 Sb at 1.85 Å
F ×4 at 0.6233 0.1205 0.3312; neighbours 1 Sb at 1.85 Å
F ×4 at 0.3803 0.1732 0.1281; neighbours 1 Sb at 1.86 Å
F ×4 at 0.0079 0.9228 0.2823; neighbours 1 Sb at 1.88 Å
F ×4 at 0.8044 0.1947 0.1885; neighbours 1 Sb at 1.86 Å
F ×4 at 0.2426 0.3404 0.7713; neighbours 1 Sb at 1.87 Å
F ×4 at 0.5473 0.2687 0.0041; neighbours 1 Sb at 1.87 Å
Volume 245.5 Å³ per formula unit, formation energy -1.866 eV/atom

### SbTe8Cl6O6F31
Space group P-1 (No. 2), 52 atoms in the conventional cell
Cell: a = 8.899 Å, b = 9.982 Å, c = 10.287 Å, α = 82.90 °, β = 86.98 °, γ = 75.50 °
Sb ×1 at 0.0000 0.0000 0.5000; neighbours 6 O at 1.95 Å
Te ×2 at 0.2810 0.7158 0.3918; neighbours 5 F at 1.83–1.84 Å, 1 O at 1.84 Å
Te ×2 at 0.2428 0.2006 0.3353; neighbours 5 F at 1.83 Å, 1 O at 1.85 Å
Te ×2 at 0.6695 0.5086 0.1457; neighbours 1 F at 2.21 Å, 3 Cl at 2.27–2.32 Å
Te ×2 at 0.8284 0.0193 0.1931; neighbours 5 F at 1.82–1.85 Å, 1 O at 1.84 Å
Cl ×2 at 0.1397 0.4536 0.7277; neighbours 1 Te at 2.32 Å
Cl ×2 at 0.1567 0.5857 0.0083; neighbours 1 Te at 2.27 Å
Cl ×2 at 0.6052 0.7360 0.0598; neighbours 1 Te at 2.27 Å
O ×2 at 0.7966 0.1262 0.5276; neighbours 1 Te at 1.84 Å, 1 Sb at 1.96 Å
O ×2 at 0.0603 0.1507 0.3876; neighbours 1 Te at 1.85 Å, 1 Sb at 1.95 Å
O ×2 at 0.0838 0.0589 0.6484; neighbours 1 Te at 1.84 Å, 1 Sb at 1.95 Å
F ×2 at 0.7587 0.1961 0.2440; neighbours 1 Te at 1.85 Å
F ×2 at 0.5323 0.2390 0.6383; neighbours 1 Te at 1.83 Å
F ×2 at 0.6439 0.3848 0.4536; neighbours 1 Te at 1.84 Å
F ×2 at 0.1884 0.3525 0.4263; neighbours 1 Te at 1.83 Å
F ×2 at 0.4167 0.2593 0.2768; neighbours 1 Te at 1.83 Å
F ×2 at 0.3545 0.1003 0.4744; neighbours 1 Te at 1.83 Å
F ×2 at 0.2173 0.7990 0.2287; neighbours 1 Te at 1.83 Å
F ×2 at 0.0045 0.0675 0.1261; neighbours 1 Te at 1.83 Å
F ×2 at 0.1071 0.1495 0.8695; neighbours 1 Te at 1.82 Å
F ×2 at 0.1051 0.6520 0.4170; neighbours 1 Te at 1.83 Å
F ×2 at 0.7381 0.0911 0.0357; neighbours 1 Te at 1.83 Å
F ×2 at 0.3698 0.5586 0.3115; neighbours 1 Te at 1.84 Å
F ×1 at 0.5000 0.5000 0.0000; neighbours 2 Te at 2.21 Å
F ×2 at 0.3562 0.0194 0.7522; neighbours 1 Te at 1.83 Å
F ×2 at 0.1447 0.3053 0.1913; neighbours 1 Te at 1.83 Å
F ×2 at 0.3105 0.0540 0.2387; neighbours 1 Te at 1.83 Å
Volume 877.6 Å³ per formula unit, formation energy -1.765 eV/atom